# Relaxed crystal structures (calculated, ±1.5 kcal/mol per atom)

### Th2Ru6C5
Space group P4/mbm (No. 127), 26 atoms in the conventional cell
Cell: a = 9.060 Å, c = 4.170 Å
Th ×4 at 0.8272 0.3272 0.5000; neighbours 6 C at 2.69–2.83 Å, 12 Ru at 3.04–3.35 Å, 7 Th at 4.17–4.74 Å
Ru ×8 at 0.2109 0.9288 0.0000; neighbours 3 C at 2.02–2.08 Å, 6 Ru at 2.70–2.90 Å, 4 Th at 3.14–3.22 Å
Ru ×2 at 0.0000 0.5000 0.0000; neighbours 4 C at 2.11 Å, 4 Ru at 2.70 Å, 4 Th at 3.04 Å
Ru ×2 at 0.5000 0.5000 0.5000; neighbours 2 C at 2.08 Å, 8 Ru at 2.90 Å, 4 Th at 3.35 Å
C ×2 at 0.0000 0.0000 0.0000; neighbours 6 Ru at 2.02–2.08 Å
C ×8 at 0.3749 0.8749 0.6712; neighbours 1 C at 1.43 Å, 3 Ru at 2.08–2.11 Å, 3 Th at 2.69–2.83 Å
Volume 171.1 Å³ per formula unit, formation energy -68 kcal/mol

### Nd2CuTe4
Space group P2_1 (No. 4), 14 atoms in the conventional cell
Cell: a = 6.261 Å, b = 8.270 Å, c = 7.594 Å, β = 90.26 °
Nd ×2 at 0.9980 0.0558 0.2675; neighbours 8 Te at 3.16–3.37 Å, 2 Cu at 3.25–3.38 Å, 4 Nd at 4.44–4.87 Å
Nd ×2 at 0.5040 0.9381 0.7396; neighbours 8 Te at 3.11–3.38 Å, 2 Cu at 3.26–3.70 Å, 4 Nd at 4.44–4.87 Å
Cu ×2 at 0.2018 0.2145 0.9146; neighbours 4 Te at 2.58–2.82 Å, 4 Nd at 3.25–3.70 Å
Te ×2 at 0.0064 0.4137 0.1202; neighbours 2 Cu at 2.58–2.82 Å, 4 Nd at 3.16–3.38 Å
Te ×2 at 0.5094 0.5847 0.8786; neighbours 1 Cu at 2.62 Å, 4 Nd at 3.11–3.37 Å
Te ×2 at 0.2495 0.2471 0.5779; neighbours 1 Cu at 2.59 Å, 2 Te at 3.12–3.14 Å, 4 Nd at 3.21–3.27 Å
Te ×2 at 0.2520 0.7481 0.4260; neighbours 2 Te at 3.12–3.14 Å, 4 Nd at 3.23–3.26 Å
Volume 196.6 Å³ per formula unit, formation energy -207 kcal/mol

### Sr7SmFe4Mo4O24
Space group P1 (No. 1), 40 atoms in the conventional cell
Cell: a = 5.540 Å, b = 5.553 Å, c = 18.300 Å, α = 98.46 °, β = 90.16 °, γ = 119.70 °
Sr ×1 at 0.9368 0.8726 0.8085; neighbours 12 O at 2.55–3.02 Å
Sr ×1 at 0.1885 0.3766 0.5637; neighbours 12 O at 2.55–3.03 Å
Sr ×1 at 0.4367 0.8738 0.3075; neighbours 12 O at 2.49–3.09 Å
Sr ×1 at 0.6935 0.3819 0.0710; neighbours 12 O at 2.50–3.10 Å
Sr ×1 at 0.5600 0.1235 0.6871; neighbours 12 O at 2.56–3.01 Å
Sr ×1 at 0.3095 0.6226 0.9382; neighbours 12 O at 2.58–3.02 Å
Sr ×1 at 0.8074 0.6223 0.4362; neighbours 12 O at 2.53–3.04 Å
Sm ×1 at 0.0531 0.1212 0.1907; neighbours 12 O at 2.32–3.25 Å
Fe ×1 at 0.2498 0.4998 0.7507; neighbours 6 O at 2.00–2.02 Å
Fe ×1 at 0.4981 0.9992 0.4987; neighbours 6 O at 2.01 Å
Fe ×1 at 0.7470 0.4988 0.2479; neighbours 6 O at 1.98–2.03 Å
Fe ×1 at 0.3753 0.7506 0.1274; neighbours 6 O at 1.98–2.04 Å
Mo ×1 at 0.0022 0.0000 0.0019; neighbours 6 O at 1.94–1.97 Å
Mo ×1 at 0.6236 0.2485 0.8752; neighbours 6 O at 1.93–1.99 Å
Mo ×1 at 0.8740 0.7494 0.6236; neighbours 6 O at 1.93–1.95 Å
Mo ×1 at 0.1243 0.2519 0.3757; neighbours 6 O at 1.91–1.97 Å
O ×1 at 0.8259 0.6188 0.9419; neighbours 2 Mo at 1.97 Å, 4 Sr at 2.67–2.91 Å
O ×1 at 0.0783 0.1116 0.6891; neighbours 1 Mo at 1.95 Å, 1 Fe at 2.02 Å, 4 Sr at 2.64–2.91 Å
O ×1 at 0.3305 0.6095 0.4388; neighbours 1 Mo at 1.91 Å, 1 Fe at 2.01 Å, 4 Sr at 2.61–2.93 Å
O ×1 at 0.6320 0.1215 0.1904; neighbours 2 Fe at 1.98 Å, 2 Sm at 2.33–3.21 Å, 2 Sr at 2.66–2.72 Å
O ×1 at 0.9518 0.3537 0.8207; neighbours 1 Mo at 1.94 Å, 1 Fe at 2.00 Å, 4 Sr at 2.61–2.96 Å
O ×1 at 0.1955 0.8498 0.5680; neighbours 1 Mo at 1.93 Å, 1 Fe at 2.01 Å, 4 Sr at 2.60–2.96 Å
O ×1 at 0.4443 0.3384 0.3174; neighbours 1 Mo at 1.96 Å, 1 Fe at 2.02 Å, 3 Sr at 2.54–3.03 Å, 1 Sm at 2.84 Å
O ×1 at 0.7249 0.8529 0.0725; neighbours 1 Mo at 1.94 Å, 1 Fe at 2.04 Å, 3 Sr at 2.53–3.03 Å, 1 Sm at 2.56 Å
O ×1 at 0.7711 0.0894 0.9413; neighbours 2 Mo at 1.97 Å, 4 Sr at 2.58–2.99 Å
O ×1 at 0.0137 0.5887 0.6881; neighbours 1 Mo at 1.94 Å, 1 Fe at 2.02 Å, 4 Sr at 2.56–3.01 Å
O ×1 at 0.2554 0.0820 0.4368; neighbours 1 Mo at 1.91 Å, 1 Fe at 2.01 Å, 4 Sr at 2.53–3.04 Å
O ×1 at 0.4697 0.5365 0.1892; neighbours 2 Fe at 1.98 Å, 2 Sm at 2.32–3.25 Å, 2 Sr at 2.72–2.73 Å
O ×1 at 0.4221 0.8862 0.8112; neighbours 1 Mo at 1.93 Å, 1 Fe at 2.00 Å, 4 Sr at 2.65–2.89 Å
O ×1 at 0.6688 0.3890 0.5593; neighbours 1 Mo at 1.93 Å, 1 Fe at 2.02 Å, 4 Sr at 2.63–2.91 Å
O ×1 at 0.9081 0.8949 0.3062; neighbours 1 Mo at 1.97 Å, 1 Fe at 2.03 Å, 1 Sm at 2.55 Å, 3 Sr at 2.56–2.99 Å
O ×1 at 0.1576 0.3775 0.0588; neighbours 1 Mo at 1.95 Å, 1 Fe at 2.02 Å, 3 Sr at 2.59–2.96 Å, 1 Sm at 2.90 Å
O ×1 at 0.4861 0.4118 0.8120; neighbours 1 Mo at 1.93 Å, 1 Fe at 2.00 Å, 4 Sr at 2.55–3.02 Å
O ×1 at 0.7361 0.9120 0.5607; neighbours 1 Mo at 1.93 Å, 1 Fe at 2.01 Å, 4 Sr at 2.55–3.03 Å
O ×1 at 0.9991 0.4206 0.3089; neighbours 1 Mo at 1.96 Å, 1 Fe at 2.03 Å, 3 Sr at 2.49–3.09 Å, 1 Sm at 2.64 Å
O ×1 at 0.2469 0.9242 0.0584; neighbours 1 Mo at 1.94 Å, 1 Fe at 2.02 Å, 3 Sr at 2.50–3.10 Å, 1 Sm at 2.93 Å
O ×1 at 0.2948 0.1399 0.9325; neighbours 2 Mo at 1.97 Å, 4 Sr at 2.63–3.02 Å
O ×1 at 0.5542 0.6494 0.6812; neighbours 1 Mo at 1.94 Å, 1 Fe at 2.02 Å, 4 Sr at 2.60–2.95 Å
O ×1 at 0.8015 0.1518 0.4294; neighbours 1 Mo at 1.91 Å, 1 Fe at 2.02 Å, 4 Sr at 2.58–2.98 Å
O ×1 at 0.0517 0.6975 0.1834; neighbours 2 Fe at 1.98–2.00 Å, 2 Sm at 2.33–3.23 Å, 2 Sr at 2.59–2.81 Å
Volume 481.8 Å³ per formula unit, formation energy -2410 kcal/mol